## Relaxed crystal structure (computed, ±0.03 eV per atom)

Na14Mg4Zn4Si3S9O48
Space group P1 (No. 1), 246 atoms in the conventional cell
Cell: a = 8.864 Å, b = 15.427 Å, c = 21.432 Å, α = 90.30 °, β = 90.32 °, γ = 90.25 °
Na: neighbours 5 to 10 O at 2.22–3.04 Å
Mg: neighbours 6 O at 1.91–2.36 Å
Zn: neighbours 4 to 6 O at 1.83–2.29 Å
Si: neighbours 4 O at 1.60–1.67 Å
S: neighbours 4 O at 1.45–1.50 Å
O: neighbours 0 to 1 S at 1.45–1.50 Å, 0 to 1 Mg at 1.91–2.36 Å, 0 to 4 Na at 2.22–3.04 Å, 0 to 1 Si at 1.60–1.67 Å, 0 to 1 Zn at 1.83–2.29 Å
Volume 976.9 Å³ per formula unit, formation energy -178.83 eV per formula unit

* * *

## Relaxed crystal structures (±0.7 kcal/mol per atom)

### Na6Mg2Zn2SiS5O24
Space group P1 (No. 1), 120 atoms in the conventional cell
Cell: a = 8.765 Å, b = 8.782 Å, c = 21.505 Å, α = 90.35 °, β = 90.77 °, γ = 119.25 °
Na: neighbours 6 to 8 O at 2.26–3.04 Å
Mg: neighbours 6 O at 1.94–2.27 Å
Zn: neighbours 4 to 6 O at 1.85–2.33 Å
Si: neighbours 4 O at 1.60–1.65 Å
S: neighbours 4 O at 1.45–1.49 Å
O: neighbours 0 to 1 Si at 1.60–1.65 Å, 0 to 1 Zn at 1.85–2.33 Å, 0 to 3 Na at 2.26–3.04 Å, 0 to 1 S at 1.45–1.49 Å, 0 to 1 Mg at 1.94–2.27 Å
Volume 481.3 Å³ per formula unit, formation energy −1970 kcal/mol

### Na10Mg2Zr6Si7S5O48
Space group P1 (No. 1), 234 atoms in the conventional cell
Cell: a = 8.987 Å, b = 15.555 Å, c = 22.289 Å, α = 90.22 °, β = 90.15 °, γ = 90.05 °
Na: neighbours 6 to 9 O at 2.30–3.05 Å
Mg: neighbours 6 O at 1.92–2.38 Å
Zr: neighbours 6 O at 1.93–2.37 Å
Si: neighbours 4 O at 1.58–1.66 Å
S: neighbours 4 O at 1.43–1.51 Å
O: neighbours 0 to 1 S at 1.43–1.51 Å, 0 to 1 Zr at 1.93–2.37 Å, 0 to 1 Si at 1.58–1.66 Å, 0 to 3 Na at 2.30–3.05 Å, 0 to 1 Mg at 1.92–2.38 Å
Volume 1038.6 Å³ per formula unit, formation energy −4918 kcal/mol

### Na4MgZr3Si3S3O24
Space group P1 (No. 1), 114 atoms in the conventional cell
Cell: a = 8.884 Å, b = 8.888 Å, c = 22.854 Å, α = 89.77 °, β = 89.92 °, γ = 60.02 °
Na: neighbours 6 to 7 O at 2.23–3.04 Å
Mg: neighbours 5 to 6 O at 1.94–2.29 Å
Zr: neighbours 6 O at 1.91–2.30 Å
Si: neighbours 4 O at 1.57–1.68 Å
S: neighbours 4 O at 1.44–1.50 Å
O: neighbours 0 to 1 Si at 1.57–1.68 Å, 0 to 1 Mg at 1.94–2.29 Å, 0 to 3 Na at 2.23–3.04 Å, 0 to 1 S at 1.44–1.50 Å, 0 to 1 Zr at 1.91–2.30 Å
Volume 521.0 Å³ per formula unit, formation energy −2340 kcal/mol

### Na2MgZrSiS2O12
Space group Cc (No. 9), 228 atoms in the conventional cell
Cell: a = 15.313 Å, b = 8.853 Å, c = 22.371 Å, β = 90.27 °
Na ×4 at 0.3217 0.3085 0.2329
Na ×4 at 0.4815 0.8291 0.5811
Na ×4 at 0.5121 0.8174 0.9106
Na ×4 at 0.9146 0.0825 0.4834
Na ×4 at 0.6490 0.0058 0.8263
Na ×4 at 0.3223 0.9690 0.1584
Mg ×4 at 0.0109 0.9995 0.3530
Mg ×4 at 0.6658 0.9975 0.6866
Mg ×4 at 0.3366 0.0222 0.0182
Zr ×4 at 0.4961 0.5060 0.6471
Zr ×4 at 0.6706 0.9964 0.9813
Zr ×4 at 0.3420 0.9957 0.3131
Si ×4 at 0.5074 0.2036 0.2566
Si ×4 at 0.8094 0.1632 0.5912
Si ×4 at 0.4844 0.1592 0.9223
S ×4 at 0.8572 0.1426 0.2504
S ×4 at 0.1495 0.1451 0.2524
S ×4 at 0.6732 0.7132 0.5874
S ×4 at 0.5219 0.1494 0.5798
S ×4 at 0.3310 0.7207 0.9150
S ×4 at 0.1890 0.1491 0.9174
O ×4 at 0.5106 0.2938 0.3180
O ×4 at 0.4153 0.5941 0.2972
O ×4 at 0.1088 0.0985 0.3072
O ×4 at 0.4866 0.6752 0.7008
O ×4 at 0.0992 0.9037 0.6997
O ×4 at 0.3996 0.3747 0.6910
O ×4 at 0.6930 0.7919 0.6425
O ×4 at 0.5656 0.0568 0.6247
O ×4 at 0.7574 0.1119 0.6483
O ×4 at 0.6474 0.1762 0.0398
O ×4 at 0.7651 0.9058 0.0289
O ×4 at 0.5665 0.8717 0.0211
O ×4 at 0.3463 0.8386 0.9585
O ×4 at 0.2355 0.1029 0.9703
O ×4 at 0.4351 0.1371 0.9847
O ×4 at 0.3153 0.2125 0.3549
O ×4 at 0.4284 0.9352 0.3692
O ×4 at 0.2359 0.8944 0.3627
O ×4 at 0.4049 0.3828 0.4138
O ×4 at 0.4941 0.6684 0.4066
O ×4 at 0.1002 0.9074 0.4170
O ×4 at 0.5933 0.6196 0.5948
O ×4 at 0.5266 0.3109 0.5929
O ×4 at 0.9093 0.0821 0.5893
O ×4 at 0.5876 0.9028 0.7432
O ×4 at 0.6616 0.1911 0.7512
O ×4 at 0.7754 0.9409 0.7523
O ×4 at 0.7511 0.1333 0.9287
O ×4 at 0.6835 0.8198 0.9158
O ×4 at 0.5765 0.0613 0.9221
O ×4 at 0.2457 0.8783 0.0683
O ×4 at 0.3286 0.1592 0.0884
O ×4 at 0.4311 0.8983 0.0747
O ×4 at 0.4140 0.1038 0.2548
O ×4 at 0.3382 0.8073 0.2547
O ×4 at 0.2379 0.0739 0.2475
Volume 252.7 Å³ per formula unit, formation energy −1085 kcal/mol

### Na10Mg4Zr4Si5S7O48
Space group P1 (No. 1), 234 atoms in the conventional cell
Cell: a = 8.910 Å, b = 15.416 Å, c = 22.150 Å, α = 89.52 °, β = 89.94 °, γ = 89.89 °
Na: neighbours 5 to 9 O at 2.22–3.04 Å
Mg: neighbours 6 O at 1.93–2.37 Å
Zr: neighbours 6 O at 1.90–2.30 Å
Si: neighbours 4 O at 1.57–1.70 Å
S: neighbours 4 O at 1.44–1.51 Å
O: neighbours 0 to 1 Si at 1.57–1.70 Å, 0 to 1 Mg at 1.93–2.37 Å, 0 to 3 Na at 2.22–3.04 Å, 0 to 1 S at 1.44–1.51 Å, 0 to 1 Zr at 1.90–2.30 Å
Volume 1014.1 Å³ per formula unit, formation energy −4547 kcal/mol

### Na6MgZr7Si6S6O48
Space group P1 (No. 1), 222 atoms in the conventional cell
Cell: a = 8.890 Å, b = 15.457 Å, c = 22.704 Å, α = 89.89 °, β = 89.65 °, γ = 89.93 °
Na: neighbours 5 to 9 O at 2.27–3.02 Å
Mg: neighbours 6 O at 1.95–2.26 Å
Zr: neighbours 6 O at 1.90–2.33 Å
Si: neighbours 4 O at 1.58–1.66 Å
S: neighbours 4 O at 1.45–1.50 Å
O: neighbours 0 to 1 Si at 1.58–1.66 Å, 0 to 1 Zr at 1.90–2.33 Å, 0 to 3 Na at 2.27–3.02 Å, 0 to 1 S at 1.45–1.50 Å, 0 to 1 Mg at 1.95–2.26 Å
Volume 1039.9 Å³ per formula unit, formation energy −4633 kcal/mol